Crystal structures (calculated, machine-learned potential, ±0.03 eV per atom)

### Li7Mn7P6O24F3
Space group P6_3 (No. 173), 94 atoms in the conventional cell
Cell: a = 13.534 Å, c = 6.356 Å
Li ×6 at 0.2608 0.0835 0.2386; neighbours 5 O at 2.02–2.37 Å
Li ×6 at 0.4850 0.1194 0.7414; neighbours 1 F at 1.88 Å, 3 O at 2.05–2.10 Å
Li ×2 at 0.3333 0.6667 0.1501; neighbours 3 F at 1.87 Å
Mn ×6 at 0.1223 0.4233 0.4887; neighbours 5 O at 2.10–2.21 Å, 1 F at 2.20 Å
Mn ×6 at 0.1171 0.4190 0.9861; neighbours 5 O at 2.10–2.18 Å, 1 F at 2.19 Å
Mn ×2 at 0.0000 0.0000 0.4882; neighbours 6 O at 2.27 Å
P ×6 at 0.2454 0.0649 0.7377; neighbours 4 O at 1.52–1.57 Å
P ×6 at 0.4828 0.1187 0.2398; neighbours 4 O at 1.53–1.56 Å
O ×6 at 0.1133 0.9885 0.7381; neighbours 1 P at 1.55 Å, 1 Li at 2.07 Å, 2 Mn at 2.27 Å
O ×6 at 0.0036 0.3141 0.7363; neighbours 1 P at 1.57 Å, 1 Li at 2.10 Å, 2 Mn at 2.17–2.21 Å
O ×6 at 0.3652 0.0058 0.2427; neighbours 1 P at 1.56 Å, 1 Li at 2.14 Å, 2 Mn at 2.17 Å
O ×6 at 0.2814 0.1372 0.9362; neighbours 1 P at 1.52 Å, 1 Li at 2.02 Å, 1 Mn at 2.11 Å
O ×6 at 0.2801 0.1378 0.5400; neighbours 1 P at 1.52 Å, 1 Li at 2.02 Å, 1 Mn at 2.10 Å
O ×6 at 0.5443 0.1193 0.0376; neighbours 1 P at 1.53 Å, 1 Li at 2.05 Å, 1 Mn at 2.10 Å
O ×6 at 0.4586 0.2179 0.2385; neighbours 1 P at 1.53 Å, 2 Mn at 2.13–2.16 Å, 1 Li at 2.37 Å
O ×6 at 0.1252 0.5771 0.9411; neighbours 1 P at 1.53 Å, 1 Li at 2.08 Å, 1 Mn at 2.11 Å
F ×6 at 0.2434 0.5141 0.2314; neighbours 2 Li at 1.87 Å, 2 Mn at 2.19 Å
Volume 504.1 Å³ per formula unit, formation energy -123.21 eV per formula unit

### LiMn2P2O8F2
Space group P1 (No. 1), 60 atoms in the conventional cell
Cell: a = 4.874 Å, b = 12.460 Å, c = 12.483 Å, α = 60.54 °, β = 89.98 °, γ = 89.95 °
Li ×1 at 0.2207 0.4382 0.8774; neighbours 3 O at 1.90–2.00 Å, 1 F at 2.02 Å
Li ×1 at 0.7495 0.8196 0.6228; neighbours 1 F at 1.94 Å, 3 O at 1.96–2.04 Å
Li ×1 at 0.2685 0.6702 0.3861; neighbours 1 F at 1.90 Å, 3 O at 1.90–2.17 Å
Li ×1 at 0.7873 0.8264 0.3454; neighbours 3 O at 1.97–2.19 Å, 2 F at 2.03–2.11 Å
Mn ×1 at 0.2592 0.1825 0.9361; neighbours 4 O at 1.80–1.88 Å, 2 F at 1.90–1.98 Å
Mn ×1 at 0.2065 0.6845 0.9385; neighbours 4 O at 1.86–2.12 Å, 2 F at 1.95–2.08 Å
Mn ×1 at 0.7812 0.6000 0.5749; neighbours 4 O at 1.84–2.01 Å, 2 F at 1.93–2.39 Å
Mn ×1 at 0.2713 0.9031 0.4254; neighbours 4 O at 1.86–2.02 Å, 2 F at 1.88–2.35 Å
Mn ×1 at 0.7316 0.1161 0.5717; neighbours 2 F at 1.79–1.86 Å, 4 O at 1.85–1.95 Å
Mn ×1 at 0.2398 0.3704 0.4348; neighbours 4 O at 1.87–2.19 Å, 2 F at 1.94–2.11 Å
Mn ×1 at 0.7660 0.3165 0.0664; neighbours 4 O at 1.80–1.92 Å, 2 F at 1.94 Å
Mn ×1 at 0.7151 0.8128 0.0670; neighbours 2 F at 1.79–1.85 Å, 4 O at 1.85–1.88 Å
P ×1 at 0.7091 0.5838 0.8433; neighbours 4 O at 1.51–1.56 Å
P ×1 at 0.2693 0.4143 0.6626; neighbours 4 O at 1.51–1.56 Å
P ×1 at 0.7617 0.0845 0.8463; neighbours 4 O at 1.51–1.56 Å
P ×1 at 0.2446 0.9318 0.6629; neighbours 4 O at 1.50–1.56 Å
P ×1 at 0.7547 0.0847 0.3357; neighbours 4 O at 1.50–1.56 Å
P ×1 at 0.2100 0.9127 0.1573; neighbours 4 O at 1.52–1.55 Å
P ×1 at 0.7594 0.5710 0.3368; neighbours 4 O at 1.51–1.58 Å
P ×1 at 0.2768 0.4141 0.1570; neighbours 4 O at 1.50–1.57 Å
O ×1 at 0.5720 0.1778 0.8572; neighbours 1 P at 1.54 Å, 1 Mn at 1.83 Å
O ×1 at 0.1772 0.3326 0.7993; neighbours 1 P at 1.56 Å, 1 Mn at 1.85 Å, 1 Li at 2.00 Å
O ×1 at 0.8440 0.4537 0.9074; neighbours 1 P at 1.56 Å, 1 Li at 1.90 Å, 1 Mn at 1.92 Å
O ×1 at 0.4054 0.5755 0.8741; neighbours 1 P at 1.52 Å, 1 Li at 1.92 Å, 1 Mn at 2.12 Å
O ×1 at 0.8609 0.6701 0.8755; neighbours 1 P at 1.51 Å, 1 Mn at 1.90 Å
O ×1 at 0.5730 0.4405 0.6501; neighbours 1 P at 1.51 Å, 1 Mn at 2.01 Å
O ×1 at 0.1260 0.5380 0.6297; neighbours 1 P at 1.55 Å, 1 Mn at 1.84 Å
O ×1 at 0.7355 0.6389 0.7032; neighbours 1 P at 1.54 Å, 1 Mn at 1.90 Å, 1 Li at 1.96 Å
O ×1 at 0.2788 0.8298 0.7931; neighbours 1 P at 1.50 Å, 1 Mn at 1.86 Å
O ×1 at 0.6344 0.9568 0.9201; neighbours 1 P at 1.52 Å, 1 Mn at 1.87 Å
O ×1 at 0.0515 0.0872 0.8973; neighbours 1 P at 1.56 Å, 1 Mn at 1.80 Å
O ×1 at 0.3718 0.8849 0.5796; neighbours 1 P at 1.55 Å, 1 Mn at 1.89 Å, 1 Li at 1.98 Å
O ×1 at 0.9358 0.9633 0.6283; neighbours 1 P at 1.56 Å, 1 Mn at 1.95 Å, 1 Li at 2.04 Å
O ×1 at 0.8837 0.6322 0.4105; neighbours 1 P at 1.58 Å, 2 Li at 1.92–2.19 Å, 1 Mn at 1.95 Å
O ×1 at 0.4041 0.0434 0.6471; neighbours 1 P at 1.52 Å, 1 Mn at 1.85 Å
O ×1 at 0.8198 0.1226 0.7133; neighbours 1 P at 1.51 Å, 1 Mn at 1.86 Å
O ×1 at 0.1847 0.8666 0.2968; neighbours 1 P at 1.55 Å, 1 Mn at 1.92 Å, 2 Li at 2.02–2.17 Å
O ×1 at 0.6117 0.9642 0.3550; neighbours 1 P at 1.56 Å, 1 Mn at 1.86 Å, 1 Li at 1.97 Å
O ×1 at 0.1601 0.3591 0.5871; neighbours 1 P at 1.51 Å, 1 Mn at 1.88 Å
O ×1 at 0.0580 0.0624 0.3493; neighbours 1 P at 1.50 Å, 1 Mn at 2.02 Å
O ×1 at 0.6287 0.1177 0.4282; neighbours 1 P at 1.53 Å, 1 Mn at 1.85 Å
O ×1 at 0.9085 0.9035 0.1246; neighbours 1 P at 1.54 Å, 1 Mn at 1.87 Å
O ×1 at 0.3284 0.0423 0.0895; neighbours 1 P at 1.52 Å, 1 Mn at 1.88 Å
O ×1 at 0.6603 0.1805 0.2060; neighbours 1 P at 1.54 Å, 1 Mn at 1.81 Å
O ×1 at 0.3162 0.3614 0.2928; neighbours 1 P at 1.50 Å, 1 Mn at 1.87 Å
O ×1 at 0.9122 0.4545 0.3657; neighbours 1 P at 1.51 Å, 1 Mn at 1.87 Å
O ×1 at 0.4578 0.5453 0.3700; neighbours 1 P at 1.52 Å, 1 Li at 1.90 Å, 1 Mn at 2.19 Å
O ×1 at 0.0931 0.3288 0.1297; neighbours 1 P at 1.55 Å, 1 Mn at 1.82 Å
O ×1 at 0.5681 0.4169 0.1026; neighbours 1 P at 1.57 Å, 1 Mn at 1.80 Å
O ×1 at 0.1623 0.5441 0.0926; neighbours 1 P at 1.52 Å, 1 Mn at 1.87 Å
O ×1 at 0.8138 0.6648 0.2016; neighbours 1 P at 1.53 Å, 1 Mn at 1.85 Å
O ×1 at 0.3987 0.8185 0.1502; neighbours 1 P at 1.53 Å, 1 Mn at 1.88 Å
F ×1 at 0.4530 0.2899 0.9865; neighbours 2 Mn at 1.94–1.98 Å, 1 Li at 2.02 Å
F ×1 at 0.0189 0.8005 0.9926; neighbours 2 Mn at 1.79–2.08 Å
F ×1 at 0.4965 0.7158 0.4805; neighbours 2 Li at 1.90–2.11 Å, 2 Mn at 1.93–2.35 Å
F ×1 at 0.9667 0.8012 0.5028; neighbours 2 Mn at 1.88–2.39 Å, 2 Li at 1.94–2.03 Å
F ×1 at 0.0357 0.2008 0.4965; neighbours 2 Mn at 1.79–2.11 Å
F ×1 at 0.5570 0.2679 0.5132; neighbours 2 Mn at 1.86–1.94 Å
F ×1 at 0.9547 0.2145 0.0119; neighbours 2 Mn at 1.90–1.94 Å
F ×1 at 0.5220 0.7229 0.0098; neighbours 2 Mn at 1.85–1.95 Å
Volume 165.0 Å³ per formula unit, formation energy -35.51 eV per formula unit